## Relaxed crystal structures (calculated, ±5 kJ/mol per atom)

### La6CuZn
Space group P4/mmm (No. 123), 8 atoms in the conventional cell
Cell: a = 4.932 Å, c = 9.845 Å
La ×1 at 0.0000 0.0000 0.0000; neighbours 14 La at 3.47–4.93 Å, 4 Cu at 3.49 Å
La ×1 at 0.0000 0.0000 0.5000; neighbours 4 Zn at 3.49 Å, 14 La at 3.50–4.93 Å
La ×4 at 0.0000 0.5000 0.2479; neighbours 14 La at 3.47–4.96 Å, 2 Cu at 3.47 Å, 2 Zn at 3.50 Å
Zn ×1 at 0.5000 0.5000 0.5000; neighbours 12 La at 3.49 Å
Cu ×1 at 0.5000 0.5000 0.0000; neighbours 12 La at 3.47–3.49 Å
Volume 239.4 Å³ per formula unit, formation energy 50 kJ/mol

### LiSO3F
Space group C2/m (No. 12), 24 atoms in the conventional cell
Cell: a = 8.451 Å, b = 7.474 Å, c = 4.764 Å, β = 92.22 °
Li ×4 at 0.0000 0.1927 0.5000; neighbours 4 O at 1.89–1.98 Å
S ×4 at 0.2079 0.5000 0.2164; neighbours 3 O at 1.43–1.45 Å, 1 F at 1.55 Å
O ×8 at 0.8740 0.6627 0.7287; neighbours 1 S at 1.43 Å, 1 Li at 1.89 Å
O ×4 at 0.6278 0.5000 0.6841; neighbours 1 S at 1.45 Å, 2 Li at 1.98 Å
F ×4 at 0.2202 0.5000 0.8921; neighbours 1 S at 1.55 Å
Volume 75.2 Å³ per formula unit, formation energy -1161 kJ/mol

### BaUSe2O8
Space group Pc (No. 7), 48 atoms in the conventional cell
Cell: a = 7.836 Å, b = 9.004 Å, c = 12.561 Å, β = 112.57 °
Ba ×2 at 0.3246 0.4021 0.3098; neighbours 9 O at 2.65–3.04 Å
Ba ×2 at 0.6579 0.9129 0.1736; neighbours 9 O at 2.62–3.17 Å
U ×2 at 0.7789 0.3840 0.2401; neighbours 7 O at 1.86–2.60 Å
U ×2 at 0.2203 0.8759 0.2689; neighbours 7 O at 1.87–2.48 Å
Se ×2 at 0.7106 0.2463 0.9599; neighbours 2 O at 1.67–1.72 Å
Se ×2 at 0.3089 0.7606 0.5380; neighbours 2 O at 1.75–1.81 Å
Se ×2 at 0.0517 0.0992 0.4070; neighbours 3 O at 1.71 Å
Se ×2 at 0.9365 0.6067 0.0976; neighbours 3 O at 1.71 Å
O ×2 at 0.7357 0.1759 0.0883; neighbours 1 Se at 1.67 Å, 1 U at 2.60 Å, 1 Ba at 2.76 Å
O ×2 at 0.2772 0.6870 0.4028; neighbours 1 Se at 1.75 Å, 1 U at 2.31 Å, 1 Ba at 2.90 Å
O ×2 at 0.5499 0.7820 0.9693; neighbours 1 O at 1.34 Å, 2 Ba at 2.65–2.68 Å
O ×2 at 0.4482 0.2858 0.5200; neighbours 1 O at 1.34 Å, 2 Ba at 2.65–2.68 Å
O ×2 at 0.5422 0.1392 0.8606; neighbours 1 Se at 1.72 Å, 1 U at 2.34 Å, 1 Ba at 2.86 Å
O ×2 at 0.4939 0.6460 0.6347; neighbours 1 Se at 1.81 Å, 1 U at 2.13 Å, 1 Ba at 3.00 Å
O ×2 at 0.0174 0.4021 0.3519; neighbours 1 U at 1.86 Å, 1 Ba at 2.66 Å
O ×2 at 0.9802 0.8961 0.1561; neighbours 1 U at 1.88 Å, 1 Ba at 2.62 Å
O ×2 at 0.0373 0.9109 0.3898; neighbours 1 Se at 1.71 Å, 1 U at 2.48 Å, 1 Ba at 3.17 Å
O ×2 at 0.9460 0.4180 0.1151; neighbours 1 Se at 1.71 Å, 1 U at 2.42 Å, 1 Ba at 3.04 Å
O ×2 at 0.6762 0.4655 0.3411; neighbours 1 U at 1.89 Å, 1 Ba at 2.69 Å
O ×2 at 0.3145 0.9645 0.1677; neighbours 1 U at 1.87 Å, 1 Ba at 2.70 Å
O ×2 at 0.8308 0.1464 0.3181; neighbours 1 Se at 1.71 Å, 1 U at 2.32 Å, 1 Ba at 2.77 Å
O ×2 at 0.1635 0.6458 0.1794; neighbours 1 Se at 1.71 Å, 1 U at 2.32 Å, 1 Ba at 2.74 Å
O ×2 at 0.8183 0.6309 0.1864; neighbours 1 Se at 1.72 Å, 1 U at 2.38 Å, 1 Ba at 2.81 Å
O ×2 at 0.1791 0.1219 0.3239; neighbours 1 Se at 1.71 Å, 1 U at 2.38 Å, 1 Ba at 2.80 Å
Volume 204.6 Å³ per formula unit, formation energy -2215 kJ/mol